Crystal structure (computed, from a machine-learned potential, ±0.05 eV/atom)

Sr3Bi
Space group P6_3/mmc (No. 194), 8 atoms in the conventional cell
Cell: a = 7.629 Å, c = 6.256 Å
Sr ×6 at 0.3408 0.1704 0.7500; neighbours 8 Sr at 3.73–3.90 Å, 4 Bi at 3.80–3.81 Å
Bi ×2 at 0.6667 0.3333 0.2500; neighbours 12 Sr at 3.80–3.81 Å
Volume 157.6 Å³ per formula unit, formation energy -0.450 eV/atom
Same arrangement of atoms: Nd3Er, Ac3Tm, LiTm3, MgCo3

---

Crystal structures (±5 kJ/mol per atom)

### Sr2Bi3
Space group Pnna (No. 52), 20 atoms in the conventional cell
Cell: a = 15.526 Å, b = 6.769 Å, c = 6.558 Å
Sr ×4 at 0.7500 0.5000 0.4382; neighbours 10 Bi at 3.43–4.21 Å, 6 Sr at 4.19–4.71 Å
Sr ×4 at 0.5003 0.2500 0.2500; neighbours 8 Bi at 3.40–3.57 Å, 8 Sr at 4.41–4.71 Å
Bi ×4 at 0.9273 0.2500 0.2500; neighbours 2 Bi at 3.30 Å, 6 Sr at 3.46–3.57 Å
Bi ×8 at 0.6542 0.4348 0.9190; neighbours 3 Bi at 3.10–3.34 Å, 6 Sr at 3.40–4.21 Å
Volume 172.3 Å³ per formula unit, formation energy -401 kJ/mol

### SrBi3
Space group Pm-3m (No. 221), 4 atoms in the conventional cell
Cell: a = 4.998 Å
Sr ×1 at 0.0000 0.0000 0.0000; neighbours 12 Bi at 3.53 Å
Bi ×3 at 0.5000 0.5000 0.0000; neighbours 8 Bi at 3.53 Å, 4 Sr at 3.53 Å
Volume 124.9 Å³ per formula unit, formation energy -200 kJ/mol
Same arrangement of atoms: VPt3, CuGa3, RbCa3, Li3Cr

### Sr3Bi2
Space group C2/m (No. 12), 10 atoms in the conventional cell
Cell: a = 16.747 Å, b = 4.943 Å, c = 6.349 Å, β = 112.08 °
Sr ×4 at 0.2109 0.0000 0.7111; neighbours 4 Bi at 3.32 Å, 5 Sr at 4.20–4.49 Å
Sr ×2 at 0.5000 0.0000 0.0000; neighbours 4 Bi at 3.35 Å, 2 Sr at 4.49 Å
Bi ×4 at 0.1461 0.0000 0.1470; neighbours 6 Sr at 3.32–3.35 Å
Volume 243.5 Å³ per formula unit, formation energy -439 kJ/mol

### Sr2ZnBi2
Space group P-6m2 (No. 187), 5 atoms in the conventional cell
Cell: a = 4.747 Å, c = 8.558 Å
Sr ×2 at 0.3333 0.6667 0.2200; neighbours 6 Bi at 3.33–3.64 Å, 3 Zn at 3.64 Å, 8 Sr at 3.77–4.79 Å
Zn ×1 at 0.0000 0.0000 0.5000; neighbours 3 Bi at 2.74 Å, 6 Sr at 3.64 Å
Bi ×1 at 0.0000 0.0000 0.0000; neighbours 6 Sr at 3.33 Å
Bi ×1 at 0.6667 0.3333 0.5000; neighbours 3 Zn at 2.74 Å, 6 Sr at 3.64 Å
Volume 167.0 Å³ per formula unit, formation energy -341 kJ/mol

### TbBi3
Space group Imm2 (No. 44), 8 atoms in the conventional cell
Cell: a = 3.566 Å, b = 10.126 Å, c = 6.620 Å
Tb ×2 at 0.0000 0.5000 0.1559; neighbours 8 Bi at 3.23–3.32 Å, 2 Tb at 3.57 Å
Bi ×4 at 0.0000 0.2105 0.3906; neighbours 5 Bi at 3.04–3.62 Å, 3 Tb at 3.29–3.32 Å
Bi ×2 at 0.0000 0.0000 0.0629; neighbours 8 Bi at 3.04–3.62 Å, 2 Tb at 3.23 Å
Volume 119.5 Å³ per formula unit, formation energy -167 kJ/mol

### TbBi
Space group Fm-3m (No. 225), 8 atoms in the conventional cell
Cell: a = 6.252 Å
Tb ×4 at 0.0000 0.5000 0.0000; neighbours 6 Bi at 3.13 Å, 12 Tb at 4.42 Å
Bi ×4 at 0.5000 0.5000 0.0000; neighbours 6 Tb at 3.13 Å
Volume 61.1 Å³ per formula unit, formation energy -218 kJ/mol
Same arrangement of atoms: YbSb, TmBi, TbAs, ZrP